Polymorphs of Ca3Ru2N4 (calculated, ±7 meV/atom)

a) Pnna, 128.0 Å³ per formula unit, relative energy 0 meV/atom; a = 5.982 Å, b = 10.086 Å, c = 8.487 Å
   Ca (0.622, 0.153, 0.920): 5 N at 2.33–2.74 Å
   Ca (0.750, 0.500, 0.904): 6 N at 2.46–2.69 Å
   Ru (0.750, 0.500, 0.246): 4 N at 1.99–2.03 Å, 2 Ru at 2.55 Å
   Ru (0.691, 0.250, 0.250): 4 N at 1.98–2.10 Å, 2 Ru at 2.55 Å
   N (0.923, 0.357, 0.142): 2 Ru at 1.98 Å, 4 Ca at 2.43–2.69 Å
   N (0.470, 0.402, 0.316): 2 Ru at 2.03–2.10 Å, 4 Ca at 2.33–2.74 Å
b) C2/c, 122.8 Å³ per formula unit, relative energy 38 meV/atom; a = 10.937 Å, b = 8.535 Å, c = 5.262 Å, β = 90.1 °
   Ca (0.614, 0.361, 0.039): 6 N at 2.42–2.74 Å
   Ca (0.500, 0.101, 0.750): 6 N at 2.38–2.59 Å
   Ru (0.287, 0.884, 0.583): 4 N at 1.96–2.19 Å, 1 Ru at 2.58 Å
   N (0.612, 0.328, 0.521): 2 Ru at 2.00–2.19 Å, 5 Ca at 2.51–2.74 Å
   N (0.346, 0.918, 0.932): 2 Ru at 1.96 Å, 4 Ca at 2.38–2.64 Å

---

Polymorphs of Ca3SbN (±3 kJ/mol)

A) Cm, 217.9 Å³ per formula unit, relative energy 421.6 kJ/mol
   Ca: 1 N at 2.17 Å, 2 Sb at 3.04–3.21 Å
   Ca: 1 N at 2.17 Å, 2 Sb at 3.04–3.20 Å
   Sb: 6 Ca at 3.04–3.21 Å
   N: 3 Ca at 2.17 Å
B) Pm-3m, 113.0 Å³ per formula unit, relative energy 0.0 kJ/mol
   Ca: 2 N at 2.42 Å, 4 Sb at 3.42 Å
   Sb: 12 Ca at 3.42 Å
   N: 6 Ca at 2.42 Å

---

Polymorphs of Ca3SbP

1) Pm-3m, 153.8 Å³ per formula unit, relative energy 0.0 kJ/mol; a = 5.358 Å
   Ca (0.500, 0.000, 0.000): 2 P at 2.68 Å, 4 Sb at 3.79 Å, 8 Ca at 3.79 Å
   Sb (0.500, 0.500, 0.500): 12 Ca at 3.79 Å
   P (0.000, 0.000, 0.000): 6 Ca at 2.68 Å

2) Cm, 172.9 Å³ per formula unit, relative energy 22.2 kJ/mol; a = 14.181 Å, b = 4.459 Å, c = 5.619 Å, β = 103.2 °
   Ca (0.576, 0.000, 0.957): 2 P at 2.86 Å, 2 Sb at 3.05–3.06 Å, 7 Ca at 3.70–4.37 Å
   Ca (0.809, 0.500, 0.744): 2 P at 2.95 Å, 2 Sb at 3.13 Å, 6 Ca at 3.70–4.37 Å
   Ca (0.505, 0.500, 0.413): 2 P at 2.92 Å, 2 Sb at 3.12 Å, 7 Ca at 3.71–4.30 Å
   Sb (0.663, 0.000, 0.506): 6 Ca at 3.05–3.13 Å
   P (0.447, 0.500, 0.880): 6 Ca at 2.86–2.95 Å